# Relaxed crystal structures (computed, from a machine-learned potential, ±0.7 kcal/mol per atom)

### Al9CrB2O18
Space group P1 (No. 1), 30 atoms in the conventional cell
Cell: a = 5.703 Å, b = 7.690 Å, c = 8.022 Å, α = 90.13 °, β = 110.70 °, γ = 90.10 °
Al ×1 at 0.5516 0.8167 0.1126; neighbours 5 O at 1.75–2.21 Å
Al ×1 at 0.4414 0.3118 0.8839; neighbours 5 O at 1.75–2.16 Å
Al ×1 at 0.7435 0.8161 0.4909; neighbours 5 O at 1.76–2.10 Å
Al ×1 at 0.2598 0.3142 0.5114; neighbours 5 O at 1.76–2.13 Å
Al ×1 at 0.2995 0.6656 0.5968; neighbours 4 O at 1.73–1.77 Å
Al ×1 at 0.7038 0.1643 0.4075; neighbours 4 O at 1.72–1.77 Å
Al ×1 at 0.6333 0.9987 0.7696; neighbours 6 O at 1.85–1.94 Å
Al ×1 at 0.1358 0.9983 0.7670; neighbours 6 O at 1.85–1.93 Å
Al ×1 at 0.3675 0.4983 0.2316; neighbours 6 O at 1.83–1.97 Å
Cr ×1 at 0.8645 0.5002 0.2311; neighbours 6 O at 1.93–1.99 Å
B ×1 at 0.0142 0.7796 0.0304; neighbours 3 O at 1.35–1.38 Å
B ×1 at 0.9858 0.2749 0.9670; neighbours 3 O at 1.35–1.38 Å
O ×1 at 0.9537 0.9068 0.9059; neighbours 1 B at 1.35 Å, 2 Al at 1.91 Å
O ×1 at 0.0543 0.4028 0.0913; neighbours 1 B at 1.35 Å, 1 Al at 1.89 Å, 1 Cr at 1.96 Å
O ×1 at 0.6452 0.9615 0.2966; neighbours 3 Al at 1.77–1.84 Å
O ×1 at 0.3529 0.4614 0.7045; neighbours 3 Al at 1.77–1.84 Å
O ×1 at 0.6603 0.6332 0.3393; neighbours 3 Al at 1.81–2.21 Å, 1 Cr at 1.97 Å
O ×1 at 0.3347 0.1315 0.6633; neighbours 4 Al at 1.81–2.16 Å
O ×1 at 0.4525 0.9268 0.9087; neighbours 3 Al at 1.75–1.85 Å
O ×1 at 0.5326 0.4251 0.0862; neighbours 2 Al at 1.75–1.83 Å, 1 Cr at 1.93 Å
O ×1 at 0.2547 0.7144 0.0961; neighbours 1 B at 1.38 Å, 2 Al at 1.83–1.97 Å
O ×1 at 0.8332 0.7192 0.0938; neighbours 1 B at 1.38 Å, 1 Al at 1.83 Å, 1 Cr at 1.99 Å
O ×1 at 0.7427 0.2128 0.9045; neighbours 1 B at 1.38 Å, 2 Al at 1.83–1.94 Å
O ×1 at 0.1598 0.2106 0.8997; neighbours 1 B at 1.38 Å, 2 Al at 1.83–1.93 Å
O ×1 at 0.2034 0.5623 0.3868; neighbours 3 Al at 1.76–2.13 Å, 1 Cr at 1.95 Å
O ×1 at 0.8086 0.0605 0.6173; neighbours 4 Al at 1.77–2.10 Å
O ×1 at 0.5538 0.7990 0.6225; neighbours 3 Al at 1.73–1.89 Å
O ×1 at 0.0665 0.7983 0.6177; neighbours 3 Al at 1.73–1.90 Å
O ×1 at 0.4510 0.2981 0.3813; neighbours 3 Al at 1.72–1.91 Å
O ×1 at 0.9393 0.2917 0.3846; neighbours 2 Al at 1.72–1.76 Å, 1 Cr at 1.98 Å
Volume 329.1 Å³ per formula unit, formation energy -2258 kcal/mol

---

### SrCu2Nd2O6
Space group I4/mmm (No. 139), 22 atoms in the conventional cell
Cell: a = 3.815 Å, c = 19.312 Å
Sr ×2 at 0.5000 0.5000 0.5000; neighbours 8 O at 2.59 Å
Nd ×4 at 0.5000 0.5000 0.3229; neighbours 9 O at 2.23–2.76 Å
Cu ×4 at 0.0000 0.0000 0.4088; neighbours 5 O at 1.91–2.25 Å
O ×4 at 0.0000 0.0000 0.2923; neighbours 5 Nd at 2.23–2.76 Å, 1 Cu at 2.25 Å
O ×8 at 0.0000 0.5000 0.4093; neighbours 2 Cu at 1.91 Å, 2 Nd at 2.53 Å, 2 Sr at 2.59 Å
Volume 140.5 Å³ per formula unit, formation energy -648 kcal/mol
Same arrangement of atoms: SrCu2La2O6